# AgMnN polymorphs (calculated, from a machine-learned potential, ±1.9 kJ/mol)

1) C2/m, 41.6 Å³ per formula unit, relative energy 6.8 kJ/mol; a = 12.456 Å, b = 3.192 Å, c = 8.686 Å, β = 105.7 °
   Mn (0.768, 0.500, 0.901): 4 N at 1.73–2.00 Å, 3 Mn at 2.47–2.51 Å
   Mn (0.549, 0.000, 0.887): 3 N at 1.83–2.01 Å, 2 Mn at 2.51–2.58 Å
   Ag (0.840, 0.500, 0.599): 1 N at 2.29 Å
   Ag (0.589, 0.500, 0.625): 2 N at 2.64 Å, 1 Ag at 2.66 Å
   N (0.900, 0.500, 0.872): 3 Mn at 1.73–2.01 Å, 1 Ag at 2.29 Å
   N (0.695, 0.000, 0.859): 4 Mn at 1.82–2.00 Å, 2 Ag at 2.64 Å
2) P-6m2, 43.3 Å³ per formula unit, relative energy 0.0 kJ/mol; a = 3.336 Å, c = 4.498 Å
   Mn (0.000, 0.000, 0.500): 3 N at 1.93 Å
   Ag (0.667, 0.333, 0.000): 2 N at 2.25 Å
   N (0.667, 0.333, 0.500): 3 Mn at 1.93 Å, 2 Ag at 2.25 Å

* * *

# Solid-state reactions, energies at 0 K

Ag3N + LaI3 = 3 AgI + LaN   -1.08 ± 0.3 eV
3 Ag2Te + 2 GaN = 2 Ag3N + Ga2Te3   8.32 ± 0.4 eV
3 Rb2Te + 2 YCl3 = 6 RbCl + Y2Te3   -3.87 ± 0.5 eV
3 K2O + Y2S3 = 3 K2S + Y2O3   -8.15 ± 0.3 eV
3 NaF + GaBr3 = 3 NaBr + GaF3   -1.02 ± 0.07 eV
3 BeTe + 2 AlCl3 = 3 BeCl2 + Al2Te3   -0.32 ± 0.4 eV
2 Ag3N + Lu2S3 = 3 Ag2S + 2 LuN   -3.86 ± 0.4 eV
3 BaS + 2 LuI3 = 3 BaI2 + Lu2S3   -4.38 ± 0.3 eV
2 KI + CaS = K2S + CaI2   2.41 ± 0.14 eV
3 CdBr2 + Y2Se3 = 3 CdSe + 2 YBr3   -1.33 ± 0.4 eV

* * *

2 Ag3N + Gd2O3 → 3 Ag2O + 2 GdN   4.38 ± 0.4 eV
3 Na2O + 2 LuBr3 → 6 NaBr + Lu2O3   -13.16 ± 0.3 eV

* * *

# Ag7NO11 polymorphs (±7 meV/atom)

A) Fmm2, 238.0 Å³ per formula unit, relative energy 0 meV/atom; a = 9.568 Å, b = 9.932 Å, c = 10.019 Å
   Ag: 4 to 8 O at 2.04–2.66 Å
   N: 3 O at 1.25 Å
   O: 0 to 1 N at 1.25 Å, 1 to 4 Ag at 2.04–2.66 Å
B) C2, 238.9 Å³ per formula unit, relative energy 2 meV/atom; a = 9.814 Å, b = 9.903 Å, c = 6.794 Å, β = 133.7 °
   Ag: 4 to 8 O at 2.02–2.72 Å
   N: 3 O at 1.25 Å
   O: 3 to 4 Ag at 2.02–2.72 Å, 0 to 1 N at 1.25 Å

* * *

# Solid-state reactions, energies at 0 K

Ag3N + ScCl3 ⟶ 3 AgCl + ScN   −162 ± 30 kJ/mol
3 K2O + 2 NdCl3 ⟶ 6 KCl + Nd2O3   −1302 ± 30 kJ/mol
Be3N2 + La2S3 ⟶ 3 BeS + 2 LaN   485 ± 30 kJ/mol
Na2Te + 2 AgCl ⟶ 2 NaCl + Ag2Te   −282 ± 20 kJ/mol
3 MgF2 + Al2O3 ⟶ 3 MgO + 2 AlF3   226 ± 20 kJ/mol
3 BeTe + Sr3N2 ⟶ Be3N2 + 3 SrTe   −1162 ± 40 kJ/mol
6 AgCl + Sc2Se3 ⟶ 3 Ag2Se + 2 ScCl3   −311 ± 50 kJ/mol
Rb2O + BaI2 ⟶ 2 RbI + BaO   −286 ± 10 kJ/mol

* * *

# Median bond lengths in relaxed crystals

Ag(I)–N: neighbours 2; average length, median 2.09 Å; average length, middle 80% 2.07–2.42 Å; crystals 6; example Ag2Ca5N4.

* * *

# Solid-state reactions, energies at 0 K

Ag3N + YCl3 ⟶ 3 AgCl + YN   -13 ± 6 kcal/mol
3 Rb2Se + 2 YI3 ⟶ 6 RbI + Y2Se3   -170 ± 12 kcal/mol
2 Nd2Se3 + Hf3N4 ⟶ 4 NdN + 3 HfSe2   183 ± 13 kcal/mol
Y2Te3 + 2 LaCl3 ⟶ 2 YCl3 + La2Te3   11 ± 9 kcal/mol
4 GaCl3 + 3 ZrBr4 ⟶ 4 GaBr3 + 3 ZrCl4   -67 ± 5 kcal/mol
2 BeO + HfS2 ⟶ 2 BeS + HfO2   24 ± 4 kcal/mol
2 La2Se3 + 3 HfF4 ⟶ 4 LaF3 + 3 HfSe2   -45 ± 17 kcal/mol
2 BaS + HfSe2 ⟶ 2 BaSe + HfS2   -11 ± 5 kcal/mol
2 K3N + 3 SrBr2 ⟶ 6 KBr + Sr3N2   -203 ± 13 kcal/mol
3 BaI2 + Y2O3 ⟶ 3 BaO + 2 YI3   199 ± 5 kcal/mol

* * *

4 Ag3N + 3 ZrTe2 → 6 Ag2Te + Zr3N4
Formation energies (kcal/mol): Ag3N 76; ZrTe2 -71; Ag2Te -8; Zr3N4 -272.
ΔE = 6×(-8) + 1×(-272) − 4×(76) − 3×(-71) = -411 ± 20 kcal/mol

2 NdBr3 + Gd2Se3 → Nd2Se3 + 2 GdBr3
Formation energies (kcal/mol): NdBr3 -201; Gd2Se3 -250; Nd2Se3 -254; GdBr3 -194.
ΔE = 1×(-254) + 2×(-194) − 2×(-201) − 1×(-250) = 10 ± 9 kcal/mol

Al2Se3 + Ga2Te3 → Al2Te3 + Ga2Se3
Formation energies (kcal/mol): Al2Se3 -122; Ga2Te3 -47; Al2Te3 -65; Ga2Se3 -86.
ΔE = 1×(-65) + 1×(-86) − 1×(-122) − 1×(-47) = 18 ± 7 kcal/mol

* * *

2 Ag3N + Lu2Te3 → 3 Ag2Te + 2 LuN   −7.76 ± 0.4 eV
2 La2S3 + 3 ZrCl4 → 4 LaCl3 + 3 ZrS2   −4.64 ± 0.6 eV
Li2Te + BeS → Li2S + BeTe   0.52 ± 0.15 eV

* * *

2 Ag3N + Sc2Se3 ⟶ 3 Ag2Se + 2 ScN
Formation energies (kJ/mol): Ag3N 318.66; Sc2Se3 -950.32; Ag2Se -41.42; ScN -412.13.
ΔE = 3×(-41.42) + 2×(-412.13) − 2×(318.66) − 1×(-950.32) ≈ -636 ± 40 kJ/mol

3 K2S + 2 LuCl3 ⟶ 6 KCl + Lu2S3
Formation energies (kJ/mol): K2S -362.9; LuCl3 -953.2; KCl -436.9; Lu2S3 -1127.9.
ΔE = 6×(-436.9) + 1×(-1127.9) − 3×(-362.9) − 2×(-953.2) ≈ -754 ± 40 kJ/mol

Cs2O + SrBr2 ⟶ 2 CsBr + SrO
Formation energies (kJ/mol): Cs2O -339; SrBr2 -710; CsBr -400; SrO -593.
ΔE = 2×(-400) + 1×(-593) − 1×(-339) − 1×(-710) = -344 ± 10 kJ/mol

3 MgI2 + Nd2Se3 ⟶ 3 MgSe + 2 NdI3
Formation energies (kJ/mol): MgI2 -367.46; Nd2Se3 -1063.93; MgSe -293.74; NdI3 -593.87.
ΔE = 3×(-293.74) + 2×(-593.87) − 3×(-367.46) − 1×(-1063.93) ≈ 97 ± 40 kJ/mol

BeO + ZnF2 ⟶ BeF2 + ZnO
Formation energies (kJ/mol): BeO -610.8; ZnF2 -772.5; BeF2 -1035.1; ZnO -352.3.
ΔE = 1×(-1035.1) + 1×(-352.3) − 1×(-610.8) − 1×(-772.5) ≈ -4 ± 8 kJ/mol

3 BaO + 2 ScF3 ⟶ 3 BaF2 + Sc2O3
Formation energies (kJ/mol): BaO -553; ScF3 -1653; BaF2 -1214; Sc2O3 -1923.
ΔE = 3×(-1214) + 1×(-1923) − 3×(-553) − 2×(-1653) = -600 ± 20 kJ/mol

Na2S + BeTe ⟶ Na2Te + BeS
Formation energies (kJ/mol): Na2S -371.7; BeTe -107.8; Na2Te -321.5; BeS -257.7.
ΔE = 1×(-321.5) + 1×(-257.7) − 1×(-371.7) − 1×(-107.8) ≈ -100 ± 14 kJ/mol

Li2Se + CdF2 ⟶ 2 LiF + CdSe
Formation energies (kJ/mol): Li2Se -421; CdF2 -705; LiF -620; CdSe -145.
ΔE = 2×(-620) + 1×(-145) − 1×(-421) − 1×(-705) = -259 ± 17 kJ/mol